# Crystal structure (computed, ±0.05 eV/atom)

Ti2MoRh
Space group P4/mmm (No. 123), 4 atoms in the conventional cell
Cell: a = 4.413 Å, c = 3.082 Å
Ti ×2 at 0.5000 0.0000 0.0000
Mo ×1 at 0.0000 0.0000 0.5000
Rh ×1 at 0.5000 0.5000 0.5000
Volume 60.0 Å³ per formula unit, formation energy -0.483 eV/atom